# Relaxed crystal structure (computed, ±1.2 kcal/mol per atom)

### PrRh2As2
Space group P4/nmm (No. 129), 10 atoms in the conventional cell, origin choice 2
Cell: a = 4.240 Å, c = 9.887 Å
Pr ×2 at 0.7500 0.7500 0.2551
As ×2 at 0.7500 0.2500 0.5000
As ×2 at 0.7500 0.7500 0.8629
Rh ×2 at 0.7500 0.2500 0.0000
Rh ×2 at 0.7500 0.7500 0.6191
Volume 88.9 Å³ per formula unit, formation energy -119 kcal/mol